# Crystal structures of LiCoGeO4 (calculated, machine-learned potential, ±1.1 kcal/mol)

1) Pc, 85.9 Å³ per formula unit, relative energy 0.9 kcal/mol; a = 4.998 Å, b = 5.584 Å, c = 7.925 Å, β = 129.0 °
   Li (0.243, 0.837, 0.249): 4 O at 1.92–1.96 Å
   Co (0.997, 0.324, 0.003): 4 O at 1.85–1.87 Å
   Ge (0.499, 0.657, 0.999): 4 O at 1.75 Å
   O (0.868, 0.631, 0.019): 1 Ge at 1.75 Å, 1 Co at 1.87 Å, 1 Li at 1.96 Å
   O (0.340, 0.369, 0.978): 1 Ge at 1.75 Å, 1 Co at 1.86 Å, 1 Li at 1.94 Å
   O (0.617, 0.794, 0.237): 1 Ge at 1.76 Å, 1 Co at 1.86 Å, 1 Li at 1.94 Å
   O (0.192, 0.175, 0.265): 1 Ge at 1.76 Å, 1 Co at 1.85 Å, 1 Li at 1.92 Å

2) Pc, 88.0 Å³ per formula unit, relative energy 0.0 kcal/mol; a = 5.054 Å, b = 5.308 Å, c = 8.270 Å, β = 127.5 °
   Li (0.503, 0.169, 0.003): 4 O at 1.95–2.01 Å
   Co (0.001, 0.833, 0.999): 4 O at 1.85 Å
   Ge (0.757, 0.324, 0.753): 4 O at 1.74 Å
   O (0.087, 0.267, 0.742): 1 Ge at 1.75 Å, 1 Co at 1.85 Å, 1 Li at 1.96 Å
   O (0.850, 0.838, 0.467): 1 Ge at 1.75 Å, 1 Co at 1.86 Å, 1 Li at 1.95 Å
   O (0.703, 0.354, 0.266): 1 Ge at 1.74 Å, 1 Co at 1.86 Å, 1 Li at 2.01 Å
   O (0.404, 0.821, 0.039): 1 Ge at 1.75 Å, 1 Co at 1.85 Å, 1 Li at 1.98 Å


# Crystal structures of LiCoNbO4 (±5 kJ/mol)

a) P4_322, 76.6 Å³ per formula unit, relative energy 31.4 kJ/mol; a = 5.997 Å, c = 8.520 Å
   Li (0.500, 0.737, 0.000): 6 O at 2.08–2.18 Å
   Nb (0.752, 0.752, 0.625): 4 O at 1.84–1.87 Å
   Co (0.743, 0.000, 0.250): 6 O at 2.07–2.11 Å
   O (0.501, 0.754, 0.253): 1 Nb at 1.84 Å, 1 Co at 2.07 Å, 2 Li at 2.08–2.16 Å
   O (0.755, 0.997, 0.005): 1 Nb at 1.87 Å, 2 Co at 2.09–2.11 Å, 1 Li at 2.18 Å
b) Pnna, 78.4 Å³ per formula unit, relative energy 39.7 kJ/mol; a = 5.948 Å, b = 6.156 Å, c = 8.561 Å
   Li (0.750, 0.000, 0.895): 4 O at 2.00–2.04 Å
   Nb (0.714, 0.250, 0.250): 6 O at 1.90–2.19 Å
   Co (0.500, 0.000, 0.500): 6 O at 2.02–2.18 Å
   O (0.761, 0.269, 0.026): 1 Nb at 1.94 Å, 1 Li at 2.00 Å, 2 Co at 2.02–2.11 Å
   O (0.975, 0.500, 0.254): 2 Nb at 1.90–2.19 Å, 1 Li at 2.04 Å, 1 Co at 2.18 Å
c) P4_322, 76.9 Å³ per formula unit, relative energy 0.0 kJ/mol; a = 6.068 Å, c = 8.353 Å
   Li (0.500, 0.718, 0.000): 6 O at 2.00–2.28 Å
   Nb (0.715, 0.000, 0.250): 6 O at 1.86–2.15 Å
   Co (0.242, 0.758, 0.375): 4 O at 1.96 Å
   O (0.519, 0.763, 0.253): 1 Nb at 1.86 Å, 1 Co at 1.96 Å, 2 Li at 2.00–2.14 Å
   O (0.766, 0.981, 0.016): 1 Co at 1.97 Å, 2 Nb at 1.98–2.15 Å, 1 Li at 2.28 Å